Relaxed crystal structures (calculated, from a machine-learned potential, ±0.03 eV per atom)

Na7Sc2Ga2SiP5O24
Space group P1 (No. 1), 123 atoms in the conventional cell
Cell: a = 8.816 Å, b = 8.828 Å, c = 21.502 Å, α = 89.66 °, β = 89.70 °, γ = 60.06 °
Na: neighbours 6 to 8 O at 2.32–3.03 Å
Sc: neighbours 6 O at 1.98–2.17 Å
Ga: neighbours 6 O at 1.87–2.09 Å
Si: neighbours 4 O at 1.61–1.63 Å
P: neighbours 4 O at 1.51–1.56 Å
O: neighbours 0 to 1 P at 1.51–1.56 Å, 0 to 1 Ga at 1.87–2.09 Å, 1 to 3 Na at 2.32–3.03 Å, 0 to 1 Sc at 1.98–2.17 Å, 0 to 1 Si at 1.61–1.63 Å
Volume 483.4 Å³ per formula unit, formation energy -113.31 eV per formula unit

NiLa4O8
Space group Cmmm (No. 65), 26 atoms in the conventional cell
Cell: a = 5.276 Å, b = 12.694 Å, c = 5.276 Å
La ×4 at 0.5000 0.3670 0.0000; neighbours 9 O at 2.29–2.72 Å
La ×4 at 0.5000 0.1326 0.5000; neighbours 9 O at 2.49–2.73 Å
Ni ×2 at 0.5000 0.5000 0.5000; neighbours 6 O at 1.83–2.00 Å
O ×4 at 0.5000 0.1868 0.0000; neighbours 5 La at 2.29–2.73 Å
O ×8 at 0.2502 0.5000 0.2603; neighbours 1 Ni at 1.83 Å, 4 La at 2.49–2.54 Å
O ×4 at 0.0000 0.1577 0.5000; neighbours 1 Ni at 2.00 Å, 5 La at 2.66 Å
Volume 176.7 Å³ per formula unit, formation energy -39.79 eV per formula unit